Crystal structures of IrN (computed, from a machine-learned potential, ±0.3 kcal/mol)

1) P6_3mc, 22.5 Å³ per formula unit, relative energy 10.2 kcal/mol; a = 2.827 Å, c = 6.502 Å
   Ir (0.333, 0.667, 0.029): 4 N at 2.02–2.06 Å
   N (0.333, 0.667, 0.346): 4 Ir at 2.02–2.06 Å
2) P6_3/mmc, 20.8 Å³ per formula unit, relative energy 24.8 kcal/mol; a = 3.050 Å, c = 5.158 Å
   Ir (0.000, 0.000, 0.000): 6 N at 2.18 Å, 2 Ir at 2.58 Å
   N (0.667, 0.333, 0.750): 6 Ir at 2.18 Å
3) P4_2/mmc, 21.9 Å³ per formula unit, relative energy 0.0 kcal/mol; a = 2.704 Å, c = 6.000 Å
   Ir (0.000, 0.500, 0.500): 4 N at 2.02 Å
   N (0.500, 0.500, 0.750): 4 Ir at 2.02 Å

Crystal structures of MgIrN2 (±0.6 kcal/mol)

A) I-42d, 50.2 Å³ per formula unit, energy above the lowest 0.2 kcal/mol; a = 4.620 Å, c = 9.412 Å
   Mg (0.000, 0.500, 0.250): 4 N at 2.07 Å
   Ir (0.500, 0.000, 0.250): 4 N at 1.96 Å
   N (0.750, 0.228, 0.375): 2 Ir at 1.96 Å, 2 Mg at 2.07 Å

B) P2_1, 49.8 Å³ per formula unit, energy above the lowest 0.0 kcal/mol; a = 5.587 Å, b = 5.469 Å, c = 6.519 Å, β = 91.8 °
   Mg (0.094, 0.007, 0.365): 4 N at 2.05–2.10 Å
   Mg (0.412, 0.496, 0.878): 4 N at 2.07–2.11 Å
   Ir (0.069, 0.965, 0.839): 4 N at 1.90–2.03 Å
   Ir (0.404, 0.483, 0.348): 4 N at 1.91–2.07 Å
   N (0.101, 0.634, 0.392): 2 Ir at 1.91–1.98 Å, 2 Mg at 2.05–2.07 Å
   N (0.392, 0.112, 0.858): 2 Ir at 1.93–1.98 Å, 2 Mg at 2.11 Å
   N (0.069, 0.627, 0.911): 2 Ir at 1.90–2.03 Å, 2 Mg at 2.07–2.10 Å
   N (0.438, 0.136, 0.390): 2 Ir at 1.93–2.07 Å, 2 Mg at 2.05–2.10 Å

Crystal structures of LiIrN2 (±3 kJ/mol)

a) Pbca, 48.6 Å³ per formula unit, energy above the lowest 20.1 kJ/mol; a = 5.112 Å, b = 10.411 Å, c = 14.618 Å
   Li (0.834, 0.985, 0.435): 4 N at 2.01–2.14 Å
   Li (0.722, 0.293, 0.301): 4 N at 2.02–2.33 Å
   Ir (0.398, 0.024, 0.299): 4 N at 1.85–1.97 Å
   Ir (0.220, 0.269, 0.431): 4 N at 1.86–1.93 Å
   N (0.465, 0.340, 0.511): 2 Ir at 1.86–1.93 Å, 2 Li at 2.09–2.14 Å
   N (0.984, 0.396, 0.383): 2 Ir at 1.91 Å, 2 Li at 2.02–2.09 Å
   N (0.378, 0.203, 0.324): 2 Ir at 1.90 Å, 2 Li at 2.02–2.20 Å
   N (0.975, 0.481, 0.185): 2 Ir at 1.85–1.97 Å, 2 Li at 2.01–2.33 Å

b) Pna2_1, 47.8 Å³ per formula unit, energy above the lowest 6.4 kJ/mol; a = 5.627 Å, b = 6.481 Å, c = 5.246 Å
   Li (0.090, 0.872, 0.999): 4 N at 2.04–2.10 Å
   Ir (0.081, 0.355, 0.013): 4 N at 1.88–1.93 Å
   N (0.102, 0.874, 0.393): 2 Ir at 1.89–1.91 Å, 2 Li at 2.04–2.07 Å
   N (0.060, 0.401, 0.365): 2 Ir at 1.88–1.93 Å, 2 Li at 2.08–2.10 Å

c) I-42d, 47.8 Å³ per formula unit, energy above the lowest 0.0 kJ/mol; a = 4.572 Å, c = 9.141 Å
   Li (0.000, 0.500, 0.250): 4 N at 2.07 Å
   Ir (0.500, 0.000, 0.250): 4 N at 1.90 Å
   N (0.282, 0.750, 0.125): 2 Ir at 1.90 Å, 2 Li at 2.07 Å

Crystal structures of Na2IrN2

a) P-3m1, 74.7 Å³ per formula unit, relative energy 14.3 kJ/mol; a = 3.178 Å, c = 8.536 Å
   Na (0.667, 0.333, 0.289): 3 N at 2.36 Å
   Ir (0.000, 0.000, 0.000): 6 N at 2.09 Å
   N (0.667, 0.333, 0.884): 3 Ir at 2.09 Å, 3 Na at 2.36 Å
b) Immm, 75.1 Å³ per formula unit, relative energy 0.0 kJ/mol; a = 3.034 Å, b = 3.995 Å, c = 12.401 Å
   Na (0.500, 0.500, 0.658): 5 N at 2.45–2.51 Å
   Ir (0.000, 0.000, 0.500): 2 N at 1.78 Å
   N (0.000, 0.000, 0.644): 1 Ir at 1.78 Å, 5 Na at 2.45–2.51 Å